## Crystal structures (calculated, ±0.05 eV/atom)

Ho2FeC4
Space group Ibam (No. 72), 28 atoms in the conventional cell
Cell: a = 7.475 Å, b = 9.447 Å, c = 5.001 Å
Ho ×8 at 0.3442 0.8548 0.5000; neighbours 9 C at 2.36–2.89 Å, 4 Fe at 3.17–3.76 Å, 9 Ho at 3.42–4.23 Å
Fe ×4 at 0.5000 0.5000 0.7500; neighbours 4 C at 1.93 Å, 2 Fe at 2.50 Å, 8 Ho at 3.17–3.76 Å
C ×8 at 0.6595 0.1285 0.0000; neighbours 1 C at 1.37 Å, 5 Ho at 2.36–2.59 Å
C ×8 at 0.8313 0.0787 0.0000; neighbours 1 C at 1.37 Å, 2 Fe at 1.93 Å, 4 Ho at 2.49–2.89 Å
Volume 88.3 Å³ per formula unit, formation energy -0.364 eV/atom

LiNd2Ga
Space group Fm-3m (No. 225), 16 atoms in the conventional cell
Cell: a = 7.336 Å
Li ×4 at 0.5000 0.5000 0.5000; neighbours 8 Nd at 3.18 Å
Nd ×8 at 0.7500 0.7500 0.7500; neighbours 4 Li at 3.18 Å, 4 Ga at 3.18 Å, 6 Nd at 3.67 Å
Ga ×4 at 0.0000 0.5000 0.5000; neighbours 8 Nd at 3.18 Å
Volume 98.7 Å³ per formula unit, formation energy -0.329 eV/atom
Same arrangement of atoms: Ba2MgTl, Sm2AgTl, Pm2HgGe

Rb3TlF6
Space group Fm-3m (No. 225), 40 atoms in the conventional cell
Cell: a = 9.425 Å
Rb ×8 at 0.2500 0.7500 0.2500; neighbours 12 F at 3.34 Å
Rb ×4 at 0.0000 0.0000 0.5000; neighbours 6 F at 2.58 Å
Tl ×4 at 0.5000 0.5000 0.0000; neighbours 6 F at 2.13 Å
F ×24 at 0.2261 0.0000 0.0000; neighbours 1 Tl at 2.13 Å, 5 Rb at 2.58–3.34 Å
Volume 209.3 Å³ per formula unit, formation energy -2.561 eV/atom
Same arrangement of atoms: Na3VF6, K3TlBr6, Rb3CeCl6, Rb3SmCl6

Mg14HfSi
Space group P-6m2 (No. 187), 16 atoms in the conventional cell
Cell: a = 6.294 Å, c = 10.053 Å
Hf ×1 at 0.0000 0.0000 0.5000; neighbours 12 Mg at 3.11–3.15 Å
Mg ×3 at 0.9945 0.4973 0.0000; neighbours 10 Mg at 3.09–3.20 Å, 2 Si at 3.15 Å
Mg ×3 at 0.0093 0.5046 0.5000; neighbours 10 Mg at 3.06–3.23 Å, 2 Hf at 3.15 Å
Mg ×6 at 0.1597 0.8403 0.2441; neighbours 1 Si at 3.01 Å, 10 Mg at 3.02–3.28 Å, 1 Hf at 3.11 Å
Mg ×2 at 0.6667 0.3333 0.2582; neighbours 12 Mg at 3.07–3.15 Å
Si ×1 at 0.0000 0.0000 0.0000; neighbours 12 Mg at 3.01–3.15 Å
Volume 344.9 Å³ per formula unit, formation energy 0.051 eV/atom
Same arrangement of atoms: Mg14CoAl, Mg14ZrMn, Mg14HfCu, Mg14NbCu

Dy3AlFeS7
Space group P6_3 (No. 173), 24 atoms in the conventional cell
Cell: a = 9.584 Å, c = 6.065 Å
Dy ×6 at 0.1495 0.3768 0.7333; neighbours 8 S at 2.74–3.70 Å
Al ×2 at 0.3333 0.6667 0.1585; neighbours 4 S at 2.22–2.24 Å
Fe ×2 at 0.0000 0.0000 0.5533; neighbours 6 S at 2.48–2.56 Å
S ×6 at 0.1012 0.2411 0.3138; neighbours 2 Fe at 2.48–2.56 Å, 4 Dy at 2.75–3.70 Å
S ×6 at 0.4280 0.5191 0.0022; neighbours 1 Al at 2.24 Å, 3 Dy at 2.74–2.94 Å
S ×2 at 0.3333 0.6667 0.5241; neighbours 1 Al at 2.22 Å, 3 Dy at 2.75 Å
Volume 241.2 Å³ per formula unit, formation energy -1.881 eV/atom
Same arrangement of atoms: Pr3MnGaS7, CoDy3AlS7, CoTb3GaS7, CoDy3GaS7

NiH12N2O12
Space group P-1 (No. 2), 54 atoms in the conventional cell
Cell: a = 5.711 Å, b = 7.612 Å, c = 11.372 Å, α = 106.70 °, β = 98.43 °, γ = 101.02 °
Ni ×2 at 0.8257 0.8539 0.7682; neighbours 6 O at 2.02–2.09 Å
H ×2 at 0.8081 0.5130 0.6247; neighbours 1 O at 0.98 Å
H ×2 at 0.8472 0.6517 0.5495; neighbours 1 O at 0.97 Å
H ×2 at 0.2974 0.8990 0.8086; neighbours 1 O at 0.97 Å
H ×2 at 0.2451 0.0963 0.8658; neighbours 1 O at 0.98 Å
H ×2 at 0.8329 0.1900 0.8986; neighbours 1 O at 0.98 Å
H ×2 at 0.7743 0.0666 0.9842; neighbours 1 O at 0.97 Å
H ×2 at 0.3829 0.6248 0.6674; neighbours 1 O at 0.97 Å
H ×2 at 0.4104 0.7854 0.6077; neighbours 1 O at 0.97 Å
H ×2 at 0.0318 0.0486 0.6401; neighbours 1 O at 0.98 Å
H ×2 at 0.7793 0.0991 0.6377; neighbours 1 O at 0.97 Å
H ×2 at 0.8521 0.5848 0.8716; neighbours 1 O at 0.98 Å
H ×2 at 0.6083 0.6496 0.8868; neighbours 1 O at 0.98 Å
N ×2 at 0.7949 0.5544 0.1281; neighbours 3 O at 1.24–1.26 Å
N ×2 at 0.5825 0.7643 0.3895; neighbours 3 O at 1.23–1.26 Å
O ×2 at 0.9003 0.6384 0.6310; neighbours 2 H at 0.97 Å, 1 Ni at 2.07 Å
O ×2 at 0.1895 0.9614 0.8550; neighbours 2 H at 0.97 Å, 1 Ni at 2.06 Å
O ×2 at 0.7444 0.0663 0.8976; neighbours 2 H at 0.97 Å, 1 Ni at 2.03 Å
O ×2 at 0.4533 0.7589 0.6854; neighbours 2 H at 0.97 Å, 1 Ni at 2.09 Å
O ×2 at 0.8628 0.0011 0.6441; neighbours 2 H at 0.97 Å, 1 Ni at 2.05 Å
O ×2 at 0.7767 0.6916 0.8792; neighbours 2 H at 0.98 Å, 1 Ni at 2.02 Å
O ×2 at 0.0218 0.6101 0.1374; neighbours 1 N at 1.26 Å
O ×2 at 0.6585 0.6623 0.1240; neighbours 1 N at 1.24 Å
O ×2 at 0.7104 0.3886 0.1237; neighbours 1 N at 1.25 Å
O ×2 at 0.6554 0.9144 0.3696; neighbours 1 N at 1.23 Å
O ×2 at 0.7167 0.6521 0.3902; neighbours 1 N at 1.25 Å
O ×2 at 0.3704 0.7254 0.4101; neighbours 1 N at 1.26 Å
Volume 227.0 Å³ per formula unit, formation energy -0.932 eV/atom